Relaxed crystal structures (computed, from a machine-learned potential, ±0.03 eV per atom)

### Si2N2O
Space group P-3m1 (No. 164), 40 atoms in the conventional cell
Cell: a = 5.428 Å, c = 13.317 Å
Si ×6 at 0.8315 0.1685 0.8344
Si ×3 at 0.5000 0.5000 0.5000
Si ×1 at 0.0000 0.0000 0.0000
Si ×2 at 0.3333 0.6667 0.3300
Si ×2 at 0.0000 0.0000 0.3712
Si ×2 at 0.6667 0.3333 0.0449
N ×6 at 0.6861 0.8430 0.9127
N ×2 at 0.3333 0.6667 0.0868
N ×6 at 0.1762 0.3525 0.4160
N ×2 at 0.0000 0.0000 0.2408
O ×2 at 0.3333 0.6667 0.5630
O ×6 at 0.5218 0.4782 0.7576
Volume 42.5 Å³ per formula unit, formation energy -8.42 eV per formula unit

### Si17NO34
Space group Fd-3m (No. 227), 416 atoms in the conventional cell, origin choice 2
Cell: a = 19.788 Å
Si ×8 at 0.3750 0.8750 0.3750
Si ×32 at 0.2827 0.9673 0.4673
Si ×96 at 0.1292 0.9325 0.4325
N ×8 at 0.3750 0.3750 0.3750
O ×96 at 0.6572 0.9072 0.2500
O ×96 at 0.2057 0.9506 0.4506
O ×48 at 0.1262 0.8750 0.3750
O ×32 at 0.3289 0.9211 0.4211
Volume 968.6 Å³ per formula unit, formation energy -155.54 eV per formula unit

### Si2N2O
Space group Cmc2_1 (No. 36), 20 atoms in the conventional cell
Cell: a = 8.856 Å, b = 5.481 Å, c = 4.841 Å
Si ×8 at 0.1764 0.8484 0.7289
N ×8 at 0.2174 0.8760 0.3837
O ×4 at 0.5000 0.2865 0.7822
Volume 58.7 Å³ per formula unit, formation energy -9.24 eV per formula unit

### Sm5Si3NO12
Space group P6_3/m (No. 176), 42 atoms in the conventional cell
Cell: a = 9.482 Å, c = 6.948 Å
Sm ×4 at 0.6667 0.3333 0.0004
Sm ×6 at 0.2328 0.0040 0.2500
Si ×6 at 0.0331 0.6265 0.2500
N ×2 at 0.0000 0.0000 0.2500
O ×6 at 0.4931 0.3311 0.2500
O ×6 at 0.1341 0.5293 0.2500
O ×12 at 0.0957 0.7429 0.0605
Volume 270.5 Å³ per formula unit, formation energy -72.16 eV per formula unit

---

Relaxed crystal structures (±0.03 eV/atom)

### Y4Si2NO8
Space group P2_1/c (No. 14), 60 atoms in the conventional cell
Cell: a = 7.602 Å, b = 10.476 Å, c = 10.600 Å, β = 109.72 °
Y ×4 at 0.3427 0.8760 0.9233; neighbours 7 O at 2.26–2.46 Å
Y ×4 at 0.1666 0.3802 0.5671; neighbours 7 O at 2.22–2.89 Å, 1 N at 2.44 Å
Y ×4 at 0.0252 0.5852 0.7973; neighbours 6 O at 2.23–2.61 Å, 1 N at 2.43 Å
Y ×4 at 0.5297 0.5732 0.8202; neighbours 6 O at 2.23–2.47 Å
Si ×4 at 0.1555 0.8030 0.6304; neighbours 3 O at 1.63–1.66 Å, 1 N at 1.67 Å
Si ×4 at 0.7405 0.7992 0.6419; neighbours 3 O at 1.62–1.67 Å, 1 N at 1.67 Å
N ×4 at 0.0540 0.2547 0.8686; neighbours 2 Si at 1.67 Å, 2 Y at 2.43 Å
O ×4 at 0.2224 0.9446 0.6955; neighbours 1 Si at 1.64 Å, 3 Y at 2.37–2.41 Å
O ×4 at 0.0742 0.9827 0.8983; neighbours 4 Y at 2.22–2.26 Å
O ×4 at 0.2669 0.4432 0.8008; neighbours 1 Si at 1.63 Å, 3 Y at 2.35–2.42 Å
O ×4 at 0.4269 0.4977 0.6065; neighbours 4 Y at 2.25–2.27 Å
O ×4 at 0.7328 0.7099 0.7703; neighbours 1 Si at 1.67 Å, 3 Y at 2.29–2.51 Å
O ×4 at 0.1620 0.7230 0.9808; neighbours 1 Si at 1.63 Å, 3 Y at 2.32–2.89 Å
O ×4 at 0.5875 0.7366 0.9977; neighbours 1 Si at 1.62 Å, 3 Y at 2.29–2.66 Å
O ×4 at 0.2932 0.7106 0.7500; neighbours 1 Si at 1.66 Å, 3 Y at 2.23–2.61 Å
Volume 198.7 Å³ per formula unit, formation energy -3.400 eV/atom

### Y3Si5N9O
Space group Pbcm (No. 57), 72 atoms in the conventional cell
Cell: a = 4.955 Å, b = 16.104 Å, c = 10.628 Å
Y ×8 at 0.8355 0.9001 0.5722; neighbours 6 N at 2.32–2.81 Å, 1 O at 2.51 Å
Y ×4 at 0.7979 0.7033 0.7500; neighbours 1 O at 2.35 Å, 7 N at 2.43–2.87 Å
Si ×4 at 0.2499 0.8300 0.7500; neighbours 1 O at 1.65 Å, 3 N at 1.70–1.72 Å
Si ×8 at 0.6049 0.0765 0.6038; neighbours 4 N at 1.72–1.76 Å
Si ×4 at 0.8892 0.5269 0.7500; neighbours 4 N at 1.66–1.74 Å
Si ×4 at 0.3175 0.7500 0.5000; neighbours 4 N at 1.73 Å
N ×8 at 0.5243 0.6708 0.5564; neighbours 2 Si at 1.72–1.74 Å, 2 Y at 2.36–2.52 Å
N ×4 at 0.5578 0.5629 0.7500; neighbours 3 Si at 1.74–1.76 Å, 1 Y at 2.55 Å
N ×4 at 0.0956 0.9242 0.7500; neighbours 2 Si at 1.66–1.70 Å, 2 Y at 2.32 Å
N ×8 at 0.0514 0.5681 0.6201; neighbours 2 Si at 1.72 Å, 3 Y at 2.36–2.87 Å
N ×4 at 0.5000 0.5000 0.5000; neighbours 2 Si at 1.73 Å, 2 Y at 2.44 Å
N ×8 at 0.1098 0.7825 0.6209; neighbours 2 Si at 1.72 Å, 2 Y at 2.39–2.43 Å
O ×4 at 0.5833 0.8333 0.7500; neighbours 1 Si at 1.65 Å, 3 Y at 2.35–2.51 Å
Volume 212.0 Å³ per formula unit, formation energy -1.733 eV/atom